WBr5 polymorphs (calculated, ±0.9 kcal/mol)

1) C2/m, 173.0 Å³ per formula unit, relative energy 0.0 kcal/mol; a = 18.867 Å, b = 18.438 Å, c = 5.967 Å, β = 90.3 °
   W: 6 Br at 2.41–2.66 Å
   Br: 1 to 2 W at 2.41–2.66 Å

2) P-1, 172.9 Å³ per formula unit, relative energy 0.1 kcal/mol; a = 6.336 Å, b = 6.895 Å, c = 9.451 Å, α = 108.6 °, β = 90.7 °, γ = 116.1 °
   W: 6 Br at 2.41–2.67 Å
   Br: 1 to 2 W at 2.41–2.67 Å


WCl2O2 polymorphs (±3 kJ/mol)

a) Pmc2_1, 117.1 Å³ per formula unit, energy above the lowest 0.0 kJ/mol; a = 7.845 Å, b = 3.883 Å, c = 7.688 Å
   W (0.000, 0.443, 0.491): 4 O at 1.74–2.16 Å, 2 Cl at 2.29 Å
   Cl (0.714, 0.527, 0.450): 1 W at 2.29 Å
   O (0.000, 0.997, 0.470): 2 W at 1.74–2.16 Å
   O (0.000, 0.492, 0.717): 2 W at 1.75–2.12 Å
b) Amm2, 117.5 Å³ per formula unit, energy above the lowest 0.6 kJ/mol; a = 7.850 Å, b = 5.449 Å, c = 5.496 Å
   W (0.500, 0.500, 0.053): 4 O at 1.74–2.14 Å, 2 Cl at 2.29 Å
   Cl (0.215, 0.500, 0.969): 1 W at 2.29 Å
   O (0.500, 0.753, 0.755): 2 W at 1.74–2.14 Å